Crystal structures (calculated, ±0.05 eV per atom)

VReO4
Space group C2/m (No. 12), 24 atoms in the conventional cell
Cell: a = 9.329 Å, b = 5.605 Å, c = 4.693 Å, β = 91.45 °
V ×4; neighbours 6 O at 1.94–1.97 Å, 2 V at 2.81 Å
Re ×4; neighbours 6 O at 1.93–2.02 Å, 1 Re at 2.48 Å
O ×4; neighbours 1 V at 1.94 Å, 2 Re at 1.96 Å
O ×4; neighbours 1 V at 1.97 Å, 2 Re at 2.02 Å
O ×8; neighbours 1 Re at 1.93 Å, 2 V at 1.94 Å
Volume 61.3 Å³ per formula unit, formation energy -12.22 eV per formula unit

ZrCr3Al
Space group Cmcm (No. 63), 20 atoms in the conventional cell
Cell: a = 5.328 Å, b = 11.602 Å, c = 4.904 Å
Zr ×4; neighbours 12 Cr at 2.89–3.46 Å, 4 Al at 3.14 Å, 2 Zr at 3.33 Å
Al ×4; neighbours 2 Al at 2.45 Å, 6 Cr at 2.55–2.61 Å, 4 Zr at 3.14 Å
Cr ×8; neighbours 7 Cr at 2.16–3.10 Å, 2 Al at 2.61 Å, 4 Zr at 2.97–3.41 Å
Cr ×4; neighbours 6 Cr at 2.16–2.75 Å, 2 Al at 2.55 Å, 4 Zr at 2.89–3.46 Å
Volume 75.8 Å³ per formula unit, formation energy 0.68 eV per formula unit

Tm2Nb2O7
Space group I4_1md (No. 109), 44 atoms in the conventional cell
Cell: a = 7.136 Å, c = 10.278 Å
Tm ×8; neighbours 8 O at 2.19–2.48 Å
Nb ×8; neighbours 6 O at 1.98–2.16 Å
O ×16; neighbours 2 Nb at 1.98–2.10 Å, 2 Tm at 2.33–2.48 Å
O ×4; neighbours 2 Nb at 1.99 Å, 2 Tm at 2.41 Å
O ×4; neighbours 4 Tm at 2.19 Å
O ×4; neighbours 2 Nb at 2.16 Å, 2 Tm at 2.33 Å
Volume 130.8 Å³ per formula unit, formation energy -36.48 eV per formula unit
Same arrangement of atoms: Tb2Nb2O7, Lu2Nb2O7, Dy2Nb2O7, Er2Nb2O7

YMn12
Space group I4/mmm (No. 139), 26 atoms in the conventional cell
Cell: a = 8.511 Å, c = 4.707 Å
Y ×2; neighbours 20 Mn at 3.03–3.23 Å, 2 Y at 4.71 Å
Mn ×8; neighbours 10 Mn at 2.35–2.61 Å, 2 Y at 3.23 Å
Mn ×8; neighbours 13 Mn at 2.34–2.88 Å, 1 Y at 3.09 Å
Mn ×8; neighbours 10 Mn at 2.44–2.71 Å, 2 Y at 3.03 Å
Volume 170.5 Å³ per formula unit, formation energy -0.21 eV per formula unit
Same arrangement of atoms: NdMn12, YFe12, TmMn12, ThMn12